Mixtures of solids and their lowest-energy products at 0 K (computed)

Tc2O7 + 6 Tl -> 2 TcO2 + 3 Tl2O   −78 ± 7 kcal/mol
Tm2Te3 + Gd -> GdTe + 2 TmTe   −32 ± 5 kcal/mol

* * *

3 Tc2O7 + 14 Tb ⟶ 6 Tc + 7 Tb2O3   -101.97 ± 0.8 eV
PmBr3 + Mn: no products of lower energy found

* * *

Tc oxides (±0.03 eV per atom of the compound)

- TcO2: O per Tc 2.00, formation energy per Tc -4.65 eV, formation energy per O -2.32 eV
- Tc2O7: O per Tc 3.50, formation energy per Tc -5.49 eV, formation energy per O -1.57 eV

4 TcO2 + 3 O2 -> 2 Tc2O7: -3.37 ± 0.4 eV, or -0.56 per O

* * *

Mixtures of solids and their lowest-energy products at 0 K

TcO2 + 4 Rb → Tc + 2 Rb2O   −2.07 ± 0.14 eV
ZnI2 + 2 Na → Zn + 2 NaI   −3.76 ± 0.1 eV
TiSe2 + NiSe: no products of lower energy found

* * *

Tc2O7 + 6 EuO → 3 Eu2O3 + 2 TcO2   −13.07 ± 0.3 eV
SnBr4 + AcBr3: no products of lower energy found
AcI3 + BiI3: no products of lower energy found
3 Lu2O3 + 9 MoO3 → 2 Lu2Mo4O15 + Lu2MoO6   −3.50 ± 0.7 eV

* * *

Numbers of O neighbours of Tc, 93 sites with O alone

- 6: share 69%
- 4: share 22%
- 5: share 9%
- other: share 1%

* * *

Mixtures of solids and their lowest-energy products at 0 K

Tc2O7 + PtO2: no products of lower energy found
4 H2Se + 5 Sm2Se3 -> 4 H2 + Sm10Se19   -165 ± 190 kJ/mol
AuBr3 + LiBr: no products of lower energy found
H2O + Na2O -> 2 NaHO   -141 ± 19 kJ/mol
3 EuBr3 + Ce -> CeBr3 + 3 EuBr2   -762 ± 20 kJ/mol
YF3 + Ni: no products of lower energy found

* * *

Median bond lengths in relaxed crystals

- Tc–O: neighbours 4, average length, median 1.72 Å, average length, middle 80% 1.72–2.06 Å, crystals 14, example Np2Tc4O23
- Tc–O: neighbours 5, average length, median 2.03 Å, average length, middle 80% 1.99–2.07 Å, crystals 4, example Cs2Tc2O5
- Tc–O: neighbours 6, average length, median 1.99 Å, average length, middle 80% 1.92–2.06 Å, crystals 37, example TlTcO2